## Mg14MoCu polymorphs (calculated, ±7 meV/atom)

1) Pm, 332.2 Å³ per formula unit, energy above the lowest 0 meV/atom
   Mg: 9 to 13 Mg at 2.93–3.48 Å, 0 to 2 Cu at 2.67–3.31 Å, 0 to 2 Mo at 2.92–3.13 Å
   Cu: 9 Mg at 2.67–3.31 Å, 1 Mo at 3.56 Å
   Mo: 12 Mg at 2.92–3.13 Å, 1 Cu at 3.56 Å
2) P-6m2, 328.5 Å³ per formula unit, energy above the lowest 19 meV/atom
   Mg: 10 to 12 Mg at 2.95–3.26 Å, 0 to 2 Cu at 2.99–3.10 Å, 0 to 2 Mo at 2.99–3.10 Å
   Cu: 12 Mg at 2.99–3.10 Å
   Mo: 12 Mg at 2.99–3.10 Å